Crystal structures (calculated, ±0.03 eV per atom)

### NiMn2Ti3P6O24
Space group R3 (No. 146), 108 atoms in the conventional cell
Cell: a = 8.519 Å, c = 20.800 Å
Ti ×3 at 0.3333 0.6667 0.8104
Ti ×3 at 0.3333 0.6667 0.0200
Ti ×3 at 0.3333 0.6667 0.3139
Mn ×3 at 0.3333 0.6667 0.6635
Mn ×3 at 0.3333 0.6667 0.1651
Ni ×3 at 0.3333 0.6667 0.5246
P ×9 at 0.7049 0.9970 0.2495
P ×9 at 0.3726 0.0397 0.0856
O ×9 at 0.5068 0.8639 0.9746
O ×9 at 0.1860 0.0274 0.0779
O ×9 at 0.4692 0.1249 0.1460
O ×9 at 0.3366 0.8426 0.0843
O ×9 at 0.8084 0.9964 0.1890
O ×9 at 0.6968 0.1681 0.2586
O ×9 at 0.5150 0.8291 0.2443
O ×9 at 0.3319 0.8540 0.3580
Volume 435.8 Å³ per formula unit, formation energy -95.45 eV per formula unit
Same arrangement of atoms: Fe2Ti3SnP6O24, FeTi3V2P6O24, CoMn2V3P6O24, Mn2Fe3NbP6O24

### CrRh2Te4
Space group C2/m (No. 12), 14 atoms in the conventional cell
Cell: a = 13.111 Å, b = 3.983 Å, c = 6.949 Å, β = 121.19 °
Cr ×2 at 0.5000 0.5000 0.0000
Te ×4 at 0.3685 0.0000 0.0375
Te ×4 at 0.6283 0.5000 0.4645
Rh ×4 at 0.2539 0.0000 0.2647
Volume 155.2 Å³ per formula unit, formation energy -2.69 eV per formula unit